# Relaxed crystal structures (computed, ±0.9 kcal/mol per atom)

### Sr9Co2Mn5O21
Space group R-3c (No. 167), 222 atoms in the conventional cell
Cell: a = 9.547 Å, c = 35.728 Å
Sr ×18 at 0.9900 0.3333 0.0833
Sr ×36 at 0.9746 0.6659 0.0283
Mn ×12 at 0.0000 0.0000 0.2857
Mn ×12 at 0.3333 0.6667 0.0966
Mn ×6 at 0.3333 0.6667 0.1667
Co ×12 at 0.0000 0.0000 0.1418
O ×36 at 0.1675 0.6468 0.0677
O ×18 at 0.5145 0.3333 0.0833
O ×36 at 0.8423 0.0064 0.1843
O ×36 at 0.3151 0.8133 0.1340
Volume 470.0 Å³ per formula unit, formation energy −2200 kcal/mol

### Dy2ScNbO7
Space group Imma (No. 74), 44 atoms in the conventional cell
Cell: a = 7.218 Å, b = 7.377 Å, c = 10.300 Å
Dy ×4 at 0.7500 0.7500 0.7500
Dy ×4 at 0.5000 0.5000 0.0000
Sc ×4 at 0.7500 0.7500 0.2500
Nb ×4 at 0.0000 0.0000 0.0000
O ×4 at 0.5000 0.2500 0.1293
O ×4 at 0.0000 0.2500 0.0694
O ×4 at 0.5000 0.7500 0.1486
O ×16 at 0.7978 0.4705 0.8744
Volume 137.1 Å³ per formula unit, formation energy −923 kcal/mol

### Lu6AgTe2
Space group Pnma (No. 62), 36 atoms in the conventional cell
Cell: a = 21.136 Å, b = 3.969 Å, c = 11.231 Å
Lu ×4 at 0.8922 0.2500 0.1841
Lu ×4 at 0.4711 0.7500 0.8775
Lu ×4 at 0.8396 0.2500 0.4721
Lu ×4 at 0.2680 0.7500 0.2404
Lu ×4 at 0.4915 0.2500 0.6107
Lu ×4 at 0.1398 0.2500 0.0613
Ag ×4 at 0.0760 0.2500 0.6332
Te ×4 at 0.1270 0.7500 0.2677
Te ×4 at 0.7361 0.7500 0.5428
Volume 235.5 Å³ per formula unit, formation energy −146 kcal/mol

### UC4O10
Space group P-1 (No. 2), 30 atoms in the conventional cell
Cell: a = 6.424 Å, b = 6.442 Å, c = 11.556 Å, α = 89.75 °, β = 88.32 °, γ = 71.23 °
U ×2 at 0.1543 0.3333 0.2479
C ×2 at 0.3602 0.8259 0.4028
C ×2 at 0.3328 0.8546 0.9202
C ×2 at 0.0926 0.4062 0.9724
C ×2 at 0.9071 0.5938 0.4751
O ×2 at 0.4033 0.9147 0.3222
O ×2 at 0.4163 0.9135 0.8420
O ×2 at 0.1036 0.3991 0.8646
O ×2 at 0.8912 0.5971 0.3678
O ×2 at 0.3159 0.7381 0.4826
O ×2 at 0.2501 0.7945 0.9979
O ×2 at 0.2168 0.2761 0.0413
O ×2 at 0.7870 0.7274 0.5472
O ×2 at 0.3228 0.5017 0.2504
O ×2 at 0.0205 0.8285 0.7547
Volume 226.3 Å³ per formula unit, formation energy −627 kcal/mol

### UPCl7O
Space group P2_1/c (No. 14), 40 atoms in the conventional cell
Cell: a = 8.850 Å, b = 8.411 Å, c = 17.117 Å, β = 120.49 °
U ×4 at 0.5896 0.2146 0.2765
P ×4 at 0.0773 0.2408 0.3852
Cl ×4 at 0.0845 0.3030 0.2768
Cl ×4 at 0.1944 0.4105 0.4738
Cl ×4 at 0.2217 0.0492 0.4333
Cl ×4 at 0.2941 0.0249 0.2035
Cl ×4 at 0.3031 0.4052 0.1693
Cl ×4 at 0.5679 0.2579 0.4175
Cl ×4 at 0.6325 0.1768 0.1424
O ×4 at 0.1031 0.7123 0.1340
Volume 274.5 Å³ per formula unit, formation energy −401 kcal/mol

### Lu4B6O15
Space group C2/c (No. 15), 100 atoms in the conventional cell
Cell: a = 11.492 Å, b = 4.322 Å, c = 18.441 Å, β = 96.46 °
Lu ×8 at 0.1367 0.7865 0.8036
Lu ×8 at 0.1357 0.7959 0.6004
B ×8 at 0.0946 0.2945 0.9134
B ×8 at 0.0694 0.2679 0.6944
B ×8 at 0.1683 0.8109 0.9751
O ×8 at 0.0172 0.1732 0.6201
O ×8 at 0.0824 0.6307 0.9293
O ×8 at 0.0664 0.5965 0.6972
O ×8 at 0.1270 0.1245 0.9811
O ×8 at 0.1784 0.2562 0.8608
O ×8 at 0.1839 0.1261 0.7045
O ×8 at 0.2098 0.2998 0.5506
O ×4 at 0.5000 0.6258 0.7500
Volume 227.5 Å³ per formula unit, formation energy −1900 kcal/mol